# Relaxed crystal structures (computed, machine-learned potential, ±0.05 eV/atom)

Na8Mg2Ga2Si3S3O24
Space group P1 (No. 1), 126 atoms in the conventional cell
Cell: a = 8.780 Å, b = 8.847 Å, c = 21.872 Å, α = 85.70 °, β = 86.58 °, γ = 60.87 °
Na: neighbours 5 to 8 O at 2.21–3.04 Å
Mg: neighbours 5 to 6 O at 1.91–2.49 Å
Ga: neighbours 4 to 6 O at 1.80–2.21 Å
Si: neighbours 4 O at 1.58–1.70 Å
S: neighbours 4 O at 1.44–1.50 Å
O: neighbours 0 to 1 Si at 1.58–1.70 Å, 0 to 1 Mg at 1.91–2.49 Å, 1 to 4 Na at 2.21–3.04 Å, 0 to 1 S at 1.44–1.50 Å, 0 to 1 Ga at 1.80–2.21 Å
Volume 493.1 Å³ per formula unit, formation energy -2.362 eV/atom

---

SrSnP
Space group P4/nmm (No. 129), 6 atoms in the conventional cell, origin choice 2
Cell: a = 4.328 Å, c = 8.911 Å
Sr ×2 at 0.7500 0.7500 0.6671
Sn ×2 at 0.2500 0.2500 0.9486
P ×2 at 0.7500 0.7500 0.3267
Volume 83.4 Å³ per formula unit, formation energy -0.848 eV/atom
Same arrangement of atoms: EuSnP

---

AlHO2
Space group Pmn2_1 (No. 31), 8 atoms in the conventional cell
Cell: a = 2.823 Å, b = 4.224 Å, c = 4.697 Å
Al ×2 at 0.0000 0.2783 0.4926
H ×2 at 0.0000 0.1884 0.9740
O ×2 at 0.5000 0.4992 0.6527
O ×2 at 0.5000 0.0029 0.3462
Volume 28.0 Å³ per formula unit, formation energy -2.609 eV/atom

---

MgHf8N8O4
Space group P1 (No. 1), 21 atoms in the conventional cell
Cell: a = 5.401 Å, b = 5.422 Å, c = 10.608 Å, α = 75.96 °, β = 76.26 °, γ = 60.27 °
Hf ×1 at 0.4297 0.4268 0.7127
Hf ×1 at 0.9168 0.9663 0.2109
Hf ×1 at 0.3461 0.3101 0.9960
Hf ×1 at 0.1568 0.1535 0.5022
Hf ×1 at 0.8239 0.8120 0.5253
Hf ×1 at 0.0551 0.0769 0.7859
Hf ×1 at 0.6803 0.6659 0.9737
Hf ×1 at 0.5666 0.5906 0.2873
Mg ×1 at 0.2534 0.2647 0.2492
N ×1 at 0.8252 0.4330 0.6296
N ×1 at 0.6817 0.0599 0.8723
N ×1 at 0.9028 0.1857 0.3636
N ×1 at 0.1235 0.8150 0.6248
N ×1 at 0.3270 0.9484 0.1304
N ×1 at 0.0607 0.3881 0.8700
N ×1 at 0.5649 0.9067 0.3690
N ×1 at 0.5982 0.3413 0.1285
O ×1 at 0.3867 0.6785 0.8697
O ×1 at 0.4463 0.1112 0.6259
O ×1 at 0.9458 0.6123 0.1348
O ×1 at 0.1870 0.5579 0.3691
Volume 259.1 Å³ per formula unit, formation energy -2.093 eV/atom

---

Sc6Rh7Al16
Space group Fm-3m (No. 225), 116 atoms in the conventional cell
Cell: a = 12.259 Å
Sc ×24 at 0.0000 0.5000 0.2043
Al ×32 at 0.1197 0.1197 0.8803
Al ×32 at 0.8338 0.3338 0.1662
Rh ×4 at 0.5000 0.5000 0.0000
Rh ×24 at 0.7500 0.7500 0.0000
Volume 460.5 Å³ per formula unit, formation energy -0.849 eV/atom
Same arrangement of atoms: Sc6Ru7Al16, Ta6Co16Si7, Sc6Ni16Si7, Ta6Ni16Ge7

---

CaMg2
Space group I4/mmm (No. 139), 6 atoms in the conventional cell
Cell: a = 3.731 Å, c = 12.147 Å
Ca ×2 at 0.5000 0.5000 0.0000
Mg ×4 at 0.0000 0.0000 0.8166
Volume 84.6 Å³ per formula unit, formation energy -0.044 eV/atom
Same arrangement of atoms: SrMg2